## J3In5 in Cmcm (No. 63): J = Pr, Nd, Sm, Tb, Dy, Ho and Er (calculated, machine-learned potential, ±1.2 kcal/mol per atom)

| compound | a (Å) | b (Å) | c (Å) | volume per formula unit (Å³) | J–In distance (Å) | formation energy (kcal/mol) |
| --- | --- | --- | --- | --- | --- | --- |
| Pr3In5 | 10.124 | 8.203 | 10.383 | 215.6 | 3.14 | −124 |
| Nd3In5 | 10.053 | 8.173 | 10.342 | 212.4 | 3.13 | −123 |
| Sm3In5 | 9.962 | 8.087 | 10.323 | 207.9 | 3.10 | −120 |
| Tb3In5 | 9.815 | 7.984 | 10.227 | 200.4 | 3.07 | −114 |
| Dy3In5 | 9.780 | 7.969 | 10.202 | 198.8 | 3.06 | −112 |
| Ho3In5 | 9.745 | 7.949 | 10.177 | 197.1 | 3.06 | −111 |
| Er3In5 | 9.710 | 7.924 | 10.157 | 195.4 | 3.05 | −108 |

## Q3InN in Pm-3m (No. 221): Q = Sm, Gd, Dy and Lu

{"compound": "Sm3InN", "a (Å)": "4.892", "volume per formula unit (Å³)": "117.1", "formation energy from the elements (kcal/mol)": "-119"}
{"compound": "Gd3InN", "a (Å)": "4.845", "volume per formula unit (Å³)": "113.7", "formation energy from the elements (kcal/mol)": "-121"}
{"compound": "Dy3InN", "a (Å)": "4.770", "volume per formula unit (Å³)": "108.5", "formation energy from the elements (kcal/mol)": "-129"}
{"compound": "Lu3InN", "a (Å)": "4.653", "volume per formula unit (Å³)": "100.7", "formation energy from the elements (kcal/mol)": "-127"}